# MgNi2Bi4O12 polymorphs (calculated, machine-learned potential, ±3 kcal/mol)

a) Cm, 268.1 Å³ per formula unit, energy above the lowest 32.7 kcal/mol
   Mg: 4 O at 1.94–1.96 Å
   Ni: 5 to 6 O at 1.99–2.21 Å
   Bi: 5 to 6 O at 1.97–2.54 Å
   O: 0 to 1 Mg at 1.94–1.96 Å, 1 to 2 Bi at 1.97–2.54 Å, 0 to 1 Ni at 1.99–2.21 Å
b) P2, 241.5 Å³ per formula unit, energy above the lowest 0.0 kcal/mol
   Mg: 6 O at 1.95–2.15 Å
   Ni: 6 O at 2.02–2.18 Å
   Bi: 6 O at 2.04–2.41 Å
   O: 2 Bi at 2.04–2.41 Å, 1 Ni at 2.02–2.18 Å, 0 to 1 Mg at 1.95–2.15 Å
c) P1, 264.8 Å³ per formula unit, energy above the lowest 28.6 kcal/mol
   Mg: 4 O at 1.87–1.99 Å
   Ni: 5 to 6 O at 2.02–2.18 Å
   Bi: 5 to 6 O at 2.00–2.65 Å
   O: 1 to 2 Bi at 2.00–2.65 Å, 0 to 1 Ni at 2.02–2.18 Å, 0 to 1 Mg at 1.87–1.99 Å